Crystal structure (calculated, ±5 kJ/mol per atom)

### SrMnSb2
Space group Pnma (No. 62), 16 atoms in the conventional cell
Cell: a = 23.019 Å, b = 4.379 Å, c = 4.419 Å
Sr ×4 at 0.1127 0.2500 0.2250
Mn ×4 at 0.2504 0.2500 0.7240
Sb ×4 at 0.3236 0.2500 0.2241
Sb ×4 at 0.0012 0.2500 0.7196
Volume 111.4 Å³ per formula unit, formation energy -278 kJ/mol

---

Crystal structures (±3 kJ/mol per atom)

### Eu2GeSe4
Space group P2_1 (No. 4), 14 atoms in the conventional cell
Cell: a = 6.889 Å, b = 7.043 Å, c = 8.323 Å, β = 108.00 °
Eu ×2 at 0.7773 0.2811 0.9450
Eu ×2 at 0.7461 0.2934 0.4357
Ge ×2 at 0.7705 0.7499 0.1961
Se ×2 at 0.0236 0.5213 0.7487
Se ×2 at 0.5779 0.7176 0.3824
Se ×2 at 0.5849 0.7021 0.9120
Se ×2 at 0.0223 0.5115 0.2651
Volume 192.0 Å³ per formula unit, formation energy -1009 kJ/mol

### CsNaSiO3
Space group R3m (No. 160), 108 atoms in the conventional cell
Cell: a = 11.983 Å, c = 14.403 Å
Cs ×3 at 0.0000 0.0000 0.3413
Cs ×3 at 0.0000 0.0000 0.6534
Cs ×9 at 0.1599 0.3197 0.8332
Cs ×3 at 0.0000 0.0000 0.0304
Na ×18 at 0.7000 0.0364 0.6616
Si ×9 at 0.6869 0.8434 0.5194
Si ×9 at 0.3084 0.1542 0.4836
O ×9 at 0.6271 0.8135 0.6215
O ×9 at 0.3331 0.1666 0.3746
O ×18 at 0.7846 0.0007 0.5122
O ×9 at 0.5913 0.7956 0.4320
O ×9 at 0.4288 0.2144 0.5531
Volume 99.5 Å³ per formula unit, formation energy -1527 kJ/mol